# Relaxed crystal structure (computed, from a machine-learned potential, ±0.03 eV/atom)

Sm2Sn2O7
Space group Fd-3m (No. 227), 88 atoms in the conventional cell, origin choice 2
Cell: a = 10.462 Å
Sm ×16 at 0.0000 0.5000 0.0000
Sn ×16 at 0.0000 0.0000 0.0000
O ×8 at 0.3750 0.8750 0.8750
O ×48 at 0.3750 0.8750 0.1654
Volume 143.1 Å³ per formula unit, formation energy -2.919 eV/atom